Relaxed crystal structures (calculated, ±0.05 eV/atom)

VCoGe
Space group Pnma (No. 62), 12 atoms in the conventional cell
Cell: a = 6.052 Å, b = 3.670 Å, c = 6.967 Å
V ×4 at 0.0268 0.7500 0.3153; neighbours 5 Ge at 2.56–2.62 Å, 6 Co at 2.70–2.89 Å, 6 V at 3.16–3.67 Å
Co ×4 at 0.1404 0.7500 0.9405; neighbours 4 Ge at 2.31–2.35 Å, 2 Co at 2.64 Å, 6 V at 2.70–2.89 Å
Ge ×4 at 0.2583 0.7500 0.6223; neighbours 4 Co at 2.31–2.35 Å, 5 V at 2.56–2.62 Å
Volume 38.7 Å³ per formula unit, formation energy -0.356 eV/atom

---

Na3Mn20O40
Space group Cm (No. 8), 126 atoms in the conventional cell
Cell: a = 19.182 Å, b = 5.783 Å, c = 14.184 Å, β = 119.50 °
Na ×2 at 0.0006 0.5000 0.1268; neighbours 4 O at 2.05 Å
Na ×2 at 0.2997 0.0000 0.3249; neighbours 4 O at 2.06 Å
Na ×2 at 0.1987 0.5000 0.6745; neighbours 4 O at 2.05 Å
Mn ×2 at 0.8995 0.0000 0.0998; neighbours 6 O at 1.90–1.94 Å, 1 Mn at 2.81 Å
Mn ×2 at 0.4996 0.5000 0.9938; neighbours 6 O at 1.91–1.93 Å
Mn ×4 at 0.9527 0.2446 0.3038; neighbours 6 O at 1.91–1.96 Å
Mn ×4 at 0.1501 0.7490 0.0927; neighbours 6 O at 1.91–1.94 Å
Mn ×2 at 0.3003 0.5000 0.1941; neighbours 6 O at 1.91–1.95 Å, 1 Mn at 2.81 Å
Mn ×2 at 0.1015 0.5000 0.4020; neighbours 6 O at 1.88–1.95 Å
Mn ×2 at 0.5007 0.0000 0.5022; neighbours 6 O at 1.89–1.95 Å
Mn ×2 at 0.2004 0.5000 0.2989; neighbours 6 O at 1.92–1.96 Å
Mn ×4 at 0.2515 0.7501 0.5006; neighbours 6 O at 1.90–1.95 Å
Mn ×2 at 0.3026 0.0000 0.7014; neighbours 6 O at 1.89–1.94 Å
Mn ×2 at 0.1996 0.0000 0.8038; neighbours 6 O at 1.90–1.94 Å
Mn ×2 at 0.4020 0.0000 0.6058; neighbours 6 O at 1.89–1.93 Å
Mn ×4 at 0.3498 0.2500 0.9001; neighbours 6 O at 1.89–1.93 Å
Mn ×4 at 0.5475 0.7476 0.7014; neighbours 6 O at 1.90–1.93 Å
Mn ×2 at 0.5992 0.5000 0.8979; neighbours 6 O at 1.91 Å
O ×4 at 0.9427 0.7882 0.0363; neighbours 3 Mn at 1.89–1.93 Å, 1 Na at 2.06 Å
O ×4 at 0.8587 0.2206 0.1596; neighbours 3 Mn at 1.90–1.96 Å
O ×2 at 0.0997 0.0000 0.1280; neighbours 3 Mn at 1.93 Å
O ×2 at 0.9888 0.0000 0.2467; neighbours 3 Mn at 1.92–1.94 Å
O ×2 at 0.1875 0.0000 0.0418; neighbours 3 Mn at 1.91 Å
O ×2 at 0.1147 0.5000 0.1471; neighbours 3 Mn at 1.91–1.96 Å, 1 Na at 2.06 Å
O ×2 at 0.2002 0.5000 0.0584; neighbours 3 Mn at 1.92–1.94 Å
O ×2 at 0.0026 0.5000 0.2728; neighbours 3 Mn at 1.88–1.92 Å, 1 Na at 2.05 Å
O ×4 at 0.0468 0.7184 0.4462; neighbours 3 Mn at 1.92–1.95 Å
O ×4 at 0.2423 0.7140 0.2322; neighbours 3 Mn at 1.91–1.96 Å, 1 Na at 2.06 Å
O ×4 at 0.1578 0.7193 0.3585; neighbours 3 Mn at 1.92–1.95 Å
O ×2 at 0.3990 0.5000 0.3331; neighbours 3 Mn at 1.91–1.95 Å
O ×2 at 0.2022 0.5000 0.5319; neighbours 3 Mn at 1.90 Å, 1 Na at 2.05 Å
O ×2 at 0.2885 0.5000 0.4447; neighbours 3 Mn at 1.92–1.94 Å
O ×2 at 0.0838 0.5000 0.6497; neighbours 3 Mn at 1.91 Å, 1 Na at 2.05 Å
O ×2 at 0.3025 0.0000 0.4721; neighbours 3 Mn at 1.90–1.92 Å, 1 Na at 2.06 Å
O ×2 at 0.2144 0.0000 0.5563; neighbours 3 Mn at 1.92–1.94 Å
O ×2 at 0.4171 0.0000 0.3572; neighbours 3 Mn at 1.89–1.93 Å, 1 Na at 2.07 Å
O ×2 at 0.0996 0.0000 0.6682; neighbours 3 Mn at 1.93 Å
O ×4 at 0.3446 0.2201 0.6443; neighbours 3 Mn at 1.89–1.95 Å
O ×4 at 0.2576 0.2117 0.7632; neighbours 3 Mn at 1.89–1.94 Å, 1 Na at 2.06 Å
O ×4 at 0.4551 0.2188 0.5617; neighbours 3 Mn at 1.91–1.95 Å
O ×2 at 0.3014 0.0000 0.9373; neighbours 3 Mn at 1.93 Å
O ×2 at 0.3890 0.0000 0.8499; neighbours 3 Mn at 1.92 Å
O ×2 at 0.4996 0.0000 0.7378; neighbours 3 Mn at 1.89–1.93 Å
O ×2 at 0.5107 0.5000 0.7534; neighbours 3 Mn at 1.90 Å
O ×2 at 0.3973 0.5000 0.8617; neighbours 3 Mn at 1.92 Å
O ×2 at 0.3115 0.5000 0.9515; neighbours 3 Mn at 1.92–1.94 Å
O ×4 at 0.6431 0.7194 0.8406; neighbours 3 Mn at 1.90–1.93 Å
O ×4 at 0.5551 0.2807 0.9546; neighbours 3 Mn at 1.91 Å
Volume 684.7 Å³ per formula unit, formation energy -1.810 eV/atom

---

CsDyI3
Space group Pnma (No. 62), 20 atoms in the conventional cell
Cell: a = 8.893 Å, b = 12.282 Å, c = 8.330 Å
Cs ×4 at 0.9218 0.2500 0.9706; neighbours 9 I at 3.80–4.64 Å
Dy ×4 at 0.0000 0.0000 0.5000; neighbours 6 I at 3.14–3.16 Å
I ×4 at 0.5067 0.2500 0.0793; neighbours 2 Dy at 3.14 Å, 3 Cs at 3.80–4.64 Å
I ×8 at 0.1962 0.0388 0.8106; neighbours 2 Dy at 3.16 Å, 3 Cs at 3.80–4.12 Å
Volume 227.5 Å³ per formula unit, formation energy -1.625 eV/atom

---

Cs3Pr5P6S24
Space group Cc (No. 9), 152 atoms in the conventional cell
Cell: a = 16.168 Å, b = 13.135 Å, c = 21.028 Å, β = 103.17 °
Cs ×4 at 0.3218 0.8761 0.2107; neighbours 10 S at 3.58–4.14 Å
Cs ×4 at 0.6794 0.8727 0.2873; neighbours 10 S at 3.54–4.13 Å
Cs ×4 at 0.7434 0.2480 0.4705; neighbours 8 S at 3.59–4.53 Å
Pr ×4 at 0.5972 0.1114 0.0754; neighbours 8 S at 2.85–3.06 Å
Pr ×4 at 0.4035 0.1120 0.4253; neighbours 8 S at 2.85–3.06 Å
Pr ×4 at 0.4451 0.6186 0.0677; neighbours 8 S at 2.86–3.04 Å
Pr ×4 at 0.5543 0.6187 0.4328; neighbours 8 S at 2.87–3.03 Å
Pr ×4 at 0.4991 0.4330 0.2496; neighbours 8 S at 2.89–3.03 Å
P ×4 at 0.5492 0.3702 0.1015; neighbours 4 S at 2.02–2.05 Å
P ×4 at 0.4501 0.3709 0.3988; neighbours 4 S at 2.03–2.05 Å
P ×4 at 0.8021 0.0415 0.1632; neighbours 4 S at 2.01–2.07 Å
P ×4 at 0.1982 0.0410 0.3372; neighbours 4 S at 2.01–2.07 Å
P ×4 at 0.4843 0.8695 0.4036; neighbours 4 S at 2.01–2.07 Å
P ×4 at 0.5162 0.8685 0.0967; neighbours 4 S at 2.01–2.07 Å
S ×4 at 0.7684 0.0650 0.0633; neighbours 1 P at 2.07 Å, 2 Pr at 2.90–2.92 Å, 1 Cs at 4.53 Å
S ×4 at 0.2315 0.0621 0.4372; neighbours 1 P at 2.07 Å, 2 Pr at 2.92–2.94 Å, 1 Cs at 4.18 Å
S ×4 at 0.6494 0.3267 0.0646; neighbours 1 P at 2.03 Å, 2 Pr at 2.94–2.97 Å, 1 Cs at 3.70 Å
S ×4 at 0.3499 0.3269 0.4353; neighbours 1 P at 2.03 Å, 2 Pr at 2.95–2.97 Å, 1 Cs at 3.71 Å
S ×4 at 0.4131 0.6193 0.1967; neighbours 1 P at 2.05 Å, 2 Pr at 2.87–2.91 Å, 1 Cs at 3.72 Å
S ×4 at 0.5868 0.6181 0.3039; neighbours 1 P at 2.05 Å, 2 Pr at 2.88–2.91 Å, 1 Cs at 3.71 Å
S ×4 at 0.4241 0.7465 0.3577; neighbours 1 P at 2.02 Å, 1 Pr at 2.87 Å, 2 Cs at 3.58–4.16 Å
S ×4 at 0.5746 0.7454 0.1430; neighbours 1 P at 2.01 Å, 1 Pr at 2.86 Å, 1 Cs at 3.54 Å
S ×4 at 0.4282 0.9043 0.4798; neighbours 1 P at 2.07 Å, 2 Pr at 2.95–3.01 Å, 1 Cs at 3.59 Å
S ×4 at 0.5729 0.9031 0.0206; neighbours 1 P at 2.07 Å, 2 Pr at 2.96–3.01 Å, 1 Cs at 3.74 Å
S ×4 at 0.4856 0.9907 0.3453; neighbours 1 P at 2.01 Å, 1 Pr at 2.85 Å, 2 Cs at 3.72–3.93 Å
S ×4 at 0.5154 0.9899 0.1549; neighbours 1 P at 2.01 Å, 1 Pr at 2.85 Å, 2 Cs at 3.71–3.88 Å
S ×4 at 0.1748 0.8916 0.3164; neighbours 1 P at 2.03 Å, 1 Pr at 2.92 Å, 2 Cs at 3.61–3.69 Å
S ×4 at 0.8256 0.8920 0.1819; neighbours 1 P at 2.02 Å, 1 Pr at 2.89 Å, 1 Cs at 3.60 Å
S ×4 at 0.5544 0.3972 0.4732; neighbours 1 P at 2.05 Å, 2 Pr at 2.95–3.03 Å, 1 Cs at 3.64 Å
S ×4 at 0.4449 0.3965 0.0270; neighbours 1 P at 2.05 Å, 2 Pr at 2.95–3.04 Å, 1 Cs at 3.72 Å
S ×4 at 0.3916 0.8312 0.0577; neighbours 1 P at 2.05 Å, 2 Pr at 2.92 Å, 1 Cs at 3.69 Å
S ×4 at 0.6086 0.8310 0.4420; neighbours 1 P at 2.05 Å, 2 Pr at 2.92–2.95 Å, 1 Cs at 3.73 Å
S ×4 at 0.9165 0.0032 0.3499; neighbours 1 P at 2.03 Å, 2 Pr at 2.89–2.92 Å, 1 Cs at 4.13 Å
S ×4 at 0.0826 0.0028 0.1500; neighbours 1 P at 2.03 Å, 2 Pr at 2.89–2.91 Å, 1 Cs at 4.14 Å
S ×4 at 0.7120 0.1055 0.2021; neighbours 1 P at 2.01 Å, 1 Pr at 2.88 Å, 2 Cs at 3.64–3.96 Å
S ×4 at 0.2883 0.1056 0.2988; neighbours 1 P at 2.01 Å, 1 Pr at 2.88 Å, 2 Cs at 3.64–3.91 Å
S ×4 at 0.5243 0.2594 0.1612; neighbours 1 P at 2.02 Å, 2 Pr at 3.03–3.06 Å
S ×4 at 0.4763 0.2598 0.3395; neighbours 1 P at 2.03 Å, 2 Pr at 3.03–3.06 Å
Volume 1087.1 Å³ per formula unit, formation energy -1.288 eV/atom

---

BN2Cl
Space group P2_1 (No. 4), 16 atoms in the conventional cell
Cell: a = 7.566 Å, b = 5.022 Å, c = 8.068 Å, β = 114.79 °
B ×2 at 0.1133 0.8500 0.0140; neighbours 3 N at 1.49–1.54 Å, 1 Cl at 1.76 Å
B ×2 at 0.3820 0.1493 0.4675; neighbours 3 N at 1.49–1.54 Å, 1 Cl at 1.76 Å
N ×2 at 0.0089 0.6069 0.0322; neighbours 1 N at 1.25 Å, 2 B at 1.49–1.54 Å
N ×2 at 0.4977 0.3910 0.4695; neighbours 1 N at 1.25 Å, 2 B at 1.49–1.54 Å
N ×2 at 0.1207 0.7029 0.1832; neighbours 1 N at 1.25 Å, 1 B at 1.53 Å
N ×2 at 0.4104 0.2940 0.3130; neighbours 1 N at 1.25 Å, 1 B at 1.53 Å
Cl ×2 at 0.6931 0.3451 0.0529; neighbours 1 B at 1.76 Å
Cl ×2 at 0.1625 0.1607 0.4943; neighbours 1 B at 1.76 Å
Volume 69.6 Å³ per formula unit, formation energy 0.014 eV/atom

---

Fe3S4
Space group R-3m (No. 166), 21 atoms in the conventional cell
Cell: a = 3.494 Å, c = 34.286 Å
Fe ×6 at 0.6667 0.3333 0.7428; neighbours 6 S at 2.31–2.63 Å
Fe ×3 at 0.6667 0.3333 0.8333; neighbours 6 S at 2.46 Å
S ×6 at 0.3333 0.6667 0.7923; neighbours 6 Fe at 2.46–2.63 Å
S ×6 at 0.3333 0.6667 0.9566; neighbours 3 Fe at 2.31 Å
Volume 120.8 Å³ per formula unit, formation energy -0.384 eV/atom